## Polymorphs of Mg14ZrBi (calculated, ±2 kcal/mol)

a) P-6m2, 365.5 Å³ per formula unit, energy above the lowest 0.0 kcal/mol
   Mg: 10 to 12 Mg at 3.13–3.26 Å, 0 to 2 Zr at 3.11–3.20 Å, 0 to 2 Bi at 3.19 Å
   Zr: 12 Mg at 3.11–3.20 Å
   Bi: 12 Mg at 3.19 Å
b) Amm2, 363.8 Å³ per formula unit, energy above the lowest 1.5 kcal/mol
   Mg: 8 to 12 Mg at 3.06–3.24 Å, 0 to 2 Zr at 3.18–3.20 Å, 0 to 2 Bi at 3.19–3.25 Å
   Zr: 2 Bi at 3.13 Å, 10 Mg at 3.18–3.20 Å
   Bi: 2 Zr at 3.13 Å, 10 Mg at 3.19–3.25 Å